## Relaxed crystal structures (computed, machine-learned potential, ±0.05 eV per atom)

### Pr4FeS7
Space group P2_1 (No. 4), 24 atoms in the conventional cell
Cell: a = 9.569 Å, b = 6.796 Å, c = 9.655 Å, β = 118.18 °
Pr ×2 at 0.3053 0.7588 0.1744; neighbours 8 S at 2.65–3.79 Å
Pr ×2 at 0.8801 0.7121 0.1653; neighbours 7 S at 2.74–3.16 Å
Pr ×2 at 0.3375 0.7098 0.6159; neighbours 8 S at 2.73–3.84 Å
Pr ×2 at 0.1280 0.1853 0.3679; neighbours 7 S at 2.63–3.55 Å
Fe ×2 at 0.4955 0.5551 0.0021; neighbours 6 S at 2.44–2.72 Å
S ×2 at 0.3820 0.3282 0.1171; neighbours 2 Fe at 2.44–2.72 Å, 3 Pr at 2.81–3.13 Å
S ×2 at 0.7398 0.3195 0.1312; neighbours 2 Fe at 2.61–2.69 Å, 4 Pr at 2.80–3.44 Å
S ×2 at 0.3791 0.3183 0.7658; neighbours 2 Fe at 2.58–2.67 Å, 4 Pr at 2.82–3.55 Å
S ×2 at 0.4122 0.9981 0.4496; neighbours 5 Pr at 2.76–3.79 Å
S ×2 at 0.0363 0.0079 0.0804; neighbours 5 Pr at 2.76–3.47 Å
S ×2 at 0.0236 0.8848 0.4725; neighbours 5 Pr at 2.67–3.84 Å
S ×2 at 0.1785 0.5540 0.3206; neighbours 4 Pr at 2.63–2.74 Å
Volume 276.7 Å³ per formula unit, formation energy -23.84 eV per formula unit

### Sc2NiGa8
Space group P4/mmm (No. 123), 11 atoms in the conventional cell
Cell: a = 4.107 Å, c = 10.610 Å
Sc ×2 at 0.5000 0.5000 0.3111; neighbours 12 Ga at 2.85–2.90 Å, 1 Ni at 3.30 Å, 5 Sc at 4.01–4.11 Å
Ga ×4 at 0.5000 0.0000 0.1243; neighbours 2 Ni at 2.44 Å, 7 Ga at 2.64–2.90 Å, 2 Sc at 2.85 Å
Ga ×2 at 0.5000 0.0000 0.5000; neighbours 4 Sc at 2.87 Å, 8 Ga at 2.90 Å
Ga ×2 at 0.0000 0.0000 0.3063; neighbours 8 Ga at 2.82–2.91 Å, 4 Sc at 2.90 Å
Ni ×1 at 0.5000 0.5000 0.0000; neighbours 8 Ga at 2.44 Å, 2 Sc at 3.30 Å
Volume 179.0 Å³ per formula unit, formation energy -5.60 eV per formula unit

### Li3Fe3NbO8
Space group R-3m (No. 166), 45 atoms in the conventional cell
Cell: a = 5.976 Å, c = 14.615 Å
Li ×9 at 0.8333 0.6667 0.1667; neighbours 6 O at 2.15–2.20 Å
Nb ×3 at 0.3333 0.6667 0.6667; neighbours 6 O at 1.98 Å
Fe ×9 at 0.1667 0.3333 0.3333; neighbours 6 O at 2.03–2.08 Å
O ×6 at 0.3333 0.6667 0.9267; neighbours 3 Fe at 2.03 Å, 3 Li at 2.20 Å
O ×18 at 0.5080 0.0160 0.2580; neighbours 1 Nb at 1.98 Å, 2 Fe at 2.08 Å, 2 Li at 2.15 Å
Volume 150.7 Å³ per formula unit, formation energy -31.20 eV per formula unit

### Na8Al3NbSi4P2O24
Space group P1 (No. 1), 126 atoms in the conventional cell
Cell: a = 8.736 Å, b = 8.750 Å, c = 21.238 Å, α = 90.26 °, β = 90.03 °, γ = 119.94 °
Na: neighbours 6 to 8 O at 2.27–3.03 Å
Nb: neighbours 6 O at 1.87–2.10 Å
Al: neighbours 6 O at 1.79–2.17 Å
Si: neighbours 4 O at 1.58–1.67 Å
P: neighbours 4 O at 1.51–1.57 Å
O: neighbours 0 to 1 P at 1.51–1.57 Å, 0 to 1 Al at 1.79–2.17 Å, 1 to 3 Na at 2.27–3.03 Å, 0 to 1 Si at 1.58–1.67 Å, 0 to 1 Nb at 1.87–2.10 Å
Volume 469.0 Å³ per formula unit, formation energy -120.06 eV per formula unit

### Bi2S3O12
Space group C2/c (No. 15), 68 atoms in the conventional cell
Cell: a = 17.253 Å, b = 6.762 Å, c = 8.255 Å, β = 101.47 °
Bi ×8 at 0.6497 0.8957 0.5541; neighbours 9 O at 2.26–2.85 Å
S ×8 at 0.6883 0.4110 0.6945; neighbours 4 O at 1.45–1.49 Å
S ×4 at 0.0000 0.5736 0.7500; neighbours 4 O at 1.47–1.49 Å
O ×8 at 0.6509 0.2579 0.5834; neighbours 1 S at 1.45 Å, 1 Bi at 2.46 Å
O ×8 at 0.7713 0.4469 0.6747; neighbours 1 S at 1.49 Å, 2 Bi at 2.40–2.75 Å
O ×8 at 0.6977 0.3526 0.8712; neighbours 1 S at 1.49 Å, 2 Bi at 2.51–2.60 Å
O ×8 at 0.6418 0.5945 0.6686; neighbours 1 S at 1.47 Å, 1 Bi at 2.26 Å
O ×8 at 0.5699 0.9466 0.7459; neighbours 1 S at 1.49 Å, 2 Bi at 2.32–2.85 Å
O ×8 at 0.9794 0.6932 0.5992; neighbours 1 S at 1.47 Å, 1 Bi at 2.41 Å
Volume 236.0 Å³ per formula unit, formation energy -25.26 eV per formula unit

### CsLaO3
Space group Pm-3m (No. 221), 5 atoms in the conventional cell
Cell: a = 4.615 Å
Cs ×1 at 0.5000 0.5000 0.5000; neighbours 12 O at 3.26 Å
La ×1 at 0.0000 0.0000 0.0000; neighbours 6 O at 2.31 Å
O ×3 at 0.0000 0.0000 0.5000; neighbours 2 La at 2.31 Å, 4 Cs at 3.26 Å
Volume 98.3 Å³ per formula unit, formation energy -9.32 eV per formula unit